## Relaxed crystal structures (calculated, from a machine-learned potential, ±3 kJ/mol per atom)

### Li4Mn3NbO8
Space group C2/c (No. 15), 64 atoms in the conventional cell
Cell: a = 10.456 Å, b = 6.170 Å, c = 10.185 Å, β = 108.06 °
Li ×4 at 0.0000 0.7834 0.7500; neighbours 6 O at 2.19–2.46 Å
Li ×4 at 0.0000 0.7397 0.2500; neighbours 6 O at 2.10–2.19 Å
Li ×8 at 0.7617 0.5139 0.2598; neighbours 5 O at 2.05–2.17 Å
Mn ×4 at 0.5000 0.5000 0.5000; neighbours 6 O at 2.15–2.19 Å
Mn ×4 at 0.7500 0.7500 0.5000; neighbours 6 O at 2.11–2.19 Å
Mn ×4 at 0.5000 0.0000 0.0000; neighbours 6 O at 1.90–2.27 Å
Nb ×4 at 0.7500 0.7500 0.0000; neighbours 6 O at 1.98–2.02 Å
O ×8 at 0.8920 0.7226 0.3920; neighbours 3 Mn at 1.90–2.15 Å, 2 Li at 2.05–2.10 Å
O ×8 at 0.8617 0.7597 0.8743; neighbours 1 Nb at 1.98 Å, 3 Li at 2.09–2.20 Å, 2 Mn at 2.19–2.27 Å
O ×8 at 0.6365 0.5211 0.8807; neighbours 1 Nb at 2.00 Å, 3 Li at 2.07–2.19 Å, 2 Mn at 2.15–2.19 Å
O ×8 at 0.6268 0.0188 0.3882; neighbours 2 Mn at 2.00–2.19 Å, 1 Nb at 2.02 Å, 3 Li at 2.11–2.46 Å
Volume 156.2 Å³ per formula unit, formation energy -3584 kJ/mol

### Li3MnNb4O12
Space group P1 (No. 1), 20 atoms in the conventional cell
Cell: a = 5.183 Å, b = 5.515 Å, c = 7.552 Å, α = 94.72 °, β = 90.07 °, γ = 90.24 °
Li ×1 at 0.5018 0.9386 0.7788; neighbours 6 O at 2.03–2.34 Å
Li ×1 at 0.0023 0.4346 0.7836; neighbours 6 O at 2.04–2.30 Å
Li ×1 at 0.5004 0.9445 0.2808; neighbours 6 O at 2.05–2.34 Å
Mn ×1 at 0.9979 0.4402 0.2800; neighbours 6 O at 2.07–2.31 Å
Nb ×1 at 0.0087 0.9904 0.9970; neighbours 6 O at 1.86–2.16 Å
Nb ×1 at 0.4986 0.5173 0.5020; neighbours 6 O at 1.92–2.10 Å
Nb ×1 at 0.0022 0.0144 0.5031; neighbours 6 O at 1.90–2.12 Å
Nb ×1 at 0.5043 0.4928 0.9889; neighbours 6 O at 1.86–2.16 Å
O ×1 at 0.3004 0.2217 0.4216; neighbours 2 Nb at 1.98–2.04 Å, 1 Li at 2.07 Å, 1 Mn at 2.30 Å
O ×1 at 0.1244 0.0340 0.7417; neighbours 2 Nb at 1.90–2.05 Å, 2 Li at 2.05–2.30 Å
O ×1 at 0.3180 0.8392 0.0458; neighbours 2 Nb at 1.86–2.16 Å, 2 Li at 2.05–2.34 Å
O ×1 at 0.1965 0.7218 0.4208; neighbours 2 Nb at 1.96–2.06 Å, 1 Mn at 2.08 Å, 1 Li at 2.30 Å
O ×1 at 0.8061 0.7125 0.9238; neighbours 2 Nb at 1.90–2.06 Å, 2 Li at 2.06–2.34 Å
O ×1 at 0.3739 0.5401 0.7416; neighbours 2 Nb at 1.92–2.02 Å, 2 Li at 2.04–2.29 Å
O ×1 at 0.6143 0.5330 0.2369; neighbours 2 Nb at 1.95–2.10 Å, 1 Mn at 2.09 Å, 1 Li at 2.34 Å
O ×1 at 0.1776 0.3395 0.0399; neighbours 2 Nb at 1.94–2.11 Å, 1 Mn at 2.07 Å, 1 Li at 2.24 Å
O ×1 at 0.8151 0.3385 0.5434; neighbours 2 Nb at 1.96–2.04 Å, 1 Li at 2.08 Å, 1 Mn at 2.31 Å
O ×1 at 0.6931 0.2144 0.9190; neighbours 2 Nb at 1.86–2.16 Å, 2 Li at 2.03–2.30 Å
O ×1 at 0.8774 0.0369 0.2369; neighbours 2 Nb at 1.93–2.12 Å, 1 Li at 2.05 Å, 1 Mn at 2.30 Å
O ×1 at 0.6872 0.8363 0.5439; neighbours 2 Nb at 1.94–2.01 Å, 2 Li at 2.06–2.33 Å
Volume 215.1 Å³ per formula unit, formation energy -5179 kJ/mol

### Li8Mn7NbP12O48
Space group P1 (No. 1), 76 atoms in the conventional cell
Cell: a = 8.354 Å, b = 8.458 Å, c = 12.159 Å, α = 89.21 °, β = 89.11 °, γ = 89.55 °
Li: neighbours 4 to 5 O at 1.85–2.46 Å
Mn: neighbours 6 O at 1.82–2.33 Å
Nb: neighbours 6 O at 1.91–2.00 Å
P: neighbours 4 O at 1.49–1.58 Å
O: neighbours 1 P at 1.49–1.58 Å, 0 to 1 Mn at 1.82–2.33 Å, 0 to 1 Li at 1.85–2.46 Å, 0 to 1 Nb at 1.91–2.00 Å
Volume 858.9 Å³ per formula unit, formation energy -17930 kJ/mol

### Li4Mn3NbV2P6O24
Space group P1 (No. 1), 40 atoms in the conventional cell
Cell: a = 8.478 Å, b = 8.578 Å, c = 8.583 Å, α = 90.91 °, β = 119.35 °, γ = 119.48 °
Li ×1 at 0.0984 0.8489 0.3693; neighbours 5 O at 1.97–2.21 Å
Li ×1 at 0.7638 0.0623 0.6038; neighbours 4 O at 1.90–2.11 Å
Li ×1 at 0.1732 0.7516 0.9010; neighbours 4 O at 1.88–2.13 Å
Li ×1 at 0.4740 0.3949 0.2866; neighbours 5 O at 1.88–2.38 Å
Mn ×1 at 0.2936 0.6563 0.3505; neighbours 6 O at 2.10–2.32 Å
Mn ×1 at 0.6974 0.8562 0.1506; neighbours 5 O at 2.08–2.17 Å
Mn ×1 at 0.7028 0.3729 0.6844; neighbours 7 O at 2.05–2.68 Å
Nb ×1 at 0.3151 0.1871 0.8603; neighbours 7 O at 1.97–2.24 Å
V ×1 at 0.9767 0.9887 0.9927; neighbours 6 O at 2.10–2.39 Å
V ×1 at 0.9922 0.4939 0.4984; neighbours 6 O at 2.08–2.23 Å
P ×1 at 0.1961 0.2642 0.4386; neighbours 4 O at 1.51–1.55 Å
P ×1 at 0.4941 0.9538 0.7549; neighbours 4 O at 1.52–1.55 Å
P ×1 at 0.8368 0.5710 0.0395; neighbours 4 O at 1.52–1.54 Å
P ×1 at 0.1951 0.4153 0.9457; neighbours 4 O at 1.50–1.57 Å
P ×1 at 0.4717 0.0419 0.2539; neighbours 4 O at 1.52–1.58 Å
P ×1 at 0.8308 0.7661 0.5535; neighbours 4 O at 1.51–1.57 Å
O ×1 at 0.6243 0.1081 0.6992; neighbours 1 P at 1.52 Å, 1 Li at 1.90 Å, 1 Mn at 2.06 Å
O ×1 at 0.9627 0.6001 0.9512; neighbours 1 P at 1.52 Å, 1 Li at 1.88 Å, 1 Mn at 2.14 Å
O ×1 at 0.4116 0.3257 0.4665; neighbours 1 P at 1.51 Å, 1 Li at 1.88 Å, 1 Mn at 2.05 Å
O ×1 at 0.0106 0.1061 0.2441; neighbours 1 P at 1.53 Å, 1 Mn at 2.13 Å, 1 V at 2.19 Å
O ×1 at 0.1809 0.1876 0.5962; neighbours 1 P at 1.55 Å, 1 Nb at 1.98 Å
O ×1 at 0.1776 0.4305 0.4536; neighbours 1 P at 1.52 Å, 1 V at 2.08 Å, 1 Mn at 2.13 Å
O ×1 at 0.6418 0.8978 0.8890; neighbours 1 P at 1.52 Å, 1 Mn at 2.13 Å, 1 V at 2.19 Å
O ×1 at 0.2780 0.7792 0.5817; neighbours 1 P at 1.54 Å, 1 Li at 2.05 Å, 1 V at 2.19 Å, 1 Mn at 2.32 Å
O ×1 at 0.4195 0.4549 0.0013; neighbours 1 P at 1.56 Å, 1 Nb at 2.09 Å, 1 Li at 2.38 Å
O ×1 at 0.9364 0.5449 0.2325; neighbours 1 P at 1.53 Å, 1 V at 2.19 Å, 1 Li at 2.21 Å, 1 Mn at 2.29 Å
O ×1 at 0.0493 0.1926 0.8513; neighbours 1 P at 1.57 Å, 1 Li at 1.96 Å, 1 V at 2.16 Å, 1 Nb at 2.24 Å
O ×1 at 0.4789 0.9085 0.1411; neighbours 1 P at 1.53 Å, 1 Li at 2.00 Å, 1 Mn at 2.08 Å
O ×1 at 0.4191 0.0282 0.8511; neighbours 1 P at 1.55 Å, 1 Nb at 1.97 Å
O ×1 at 0.8467 0.7526 0.0741; neighbours 1 P at 1.53 Å, 1 V at 2.10 Å, 1 Li at 2.13 Å, 1 Mn at 2.17 Å
O ×1 at 0.1128 0.5000 0.7964; neighbours 1 P at 1.52 Å, 1 Li at 2.03 Å, 1 V at 2.23 Å, 1 Mn at 2.67 Å
O ×1 at 0.6062 0.3909 0.8871; neighbours 1 P at 1.54 Å, 1 Nb at 2.09 Å, 1 Mn at 2.29 Å
O ×1 at 0.7062 0.2059 0.4209; neighbours 1 P at 1.54 Å, 1 Li at 2.03 Å, 1 V at 2.21 Å, 1 Mn at 2.68 Å
O ×1 at 0.3545 0.1309 0.1233; neighbours 1 P at 1.58 Å, 1 Li at 2.09 Å, 1 Nb at 2.21 Å, 1 V at 2.37 Å
O ×1 at 0.7943 0.5687 0.5349; neighbours 1 P at 1.55 Å, 1 Li at 2.09 Å, 1 Mn at 2.20 Å, 1 V at 2.21 Å
O ×1 at 0.8790 0.8274 0.4088; neighbours 1 P at 1.51 Å, 1 Li at 1.97 Å, 1 Mn at 2.10 Å
O ×1 at 0.0271 0.8953 0.7656; neighbours 1 P at 1.57 Å, 1 Li at 2.13 Å, 1 Nb at 2.20 Å, 1 V at 2.39 Å
O ×1 at 0.6398 0.7720 0.5198; neighbours 1 P at 1.53 Å, 1 Li at 2.11 Å, 1 Mn at 2.15 Å
O ×1 at 0.2247 0.4689 0.1299; neighbours 1 P at 1.50 Å, 1 Mn at 2.10 Å, 1 Li at 2.29 Å
O ×1 at 0.3292 0.9209 0.3194; neighbours 1 P at 1.52 Å, 1 Li at 2.01 Å, 1 Mn at 2.18 Å
Volume 445.6 Å³ per formula unit, formation energy -9684 kJ/mol

### Li4Mn3Nb3Sb2O16
Space group P1 (No. 1), 28 atoms in the conventional cell
Cell: a = 6.045 Å, b = 6.233 Å, c = 10.475 Å, α = 89.15 °, β = 89.61 °, γ = 61.48 °
Li ×1 at 0.6685 0.6679 0.8676; neighbours 3 O at 1.95–2.01 Å
Li ×1 at 0.9866 0.0157 0.0046; neighbours 4 O at 1.97–2.10 Å
Li ×1 at 0.9951 0.0004 0.4860; neighbours 4 O at 1.87–1.98 Å
Li ×1 at 0.3557 0.3027 0.3963; neighbours 4 O at 1.95–2.19 Å
Mn ×1 at 0.3347 0.8383 0.2208; neighbours 6 O at 2.13–2.25 Å
Mn ×1 at 0.8305 0.8305 0.2211; neighbours 6 O at 1.91–2.40 Å
Mn ×1 at 0.1728 0.6730 0.7020; neighbours 6 O at 2.14–2.26 Å
Nb ×1 at 0.8191 0.3498 0.2380; neighbours 6 O at 1.84–2.21 Å
Nb ×1 at 0.1629 0.1886 0.7086; neighbours 6 O at 1.84–2.13 Å
Nb ×1 at 0.6707 0.1708 0.7228; neighbours 6 O at 1.84–2.10 Å
Sb ×1 at 0.6469 0.7145 0.5016; neighbours 3 O at 2.03 Å
Sb ×1 at 0.3093 0.3597 0.0295; neighbours 3 O at 2.00–2.04 Å
O ×1 at 0.3055 0.8802 0.5890; neighbours 1 Li at 1.98 Å, 1 Sb at 2.03 Å, 1 Nb at 2.12 Å, 1 Mn at 2.15 Å
O ×1 at 0.5493 0.9442 0.3486; neighbours 2 Mn at 2.01–2.19 Å, 1 Sb at 2.03 Å, 1 Li at 2.04 Å
O ×1 at 0.6971 0.6532 0.1279; neighbours 2 Mn at 1.93–2.16 Å, 1 Nb at 2.02 Å
O ×1 at 0.9726 0.0037 0.3081; neighbours 1 Li at 1.87 Å, 2 Mn at 1.91–2.13 Å, 1 Nb at 2.03 Å
O ×1 at 0.9952 0.0119 0.8167; neighbours 1 Li at 1.97 Å, 2 Nb at 1.98–2.13 Å, 1 Mn at 2.22 Å
O ×1 at 0.8194 0.8764 0.5963; neighbours 1 Li at 1.95 Å, 1 Sb at 2.03 Å, 1 Nb at 2.10 Å, 1 Mn at 2.19 Å
O ×1 at 0.5239 0.4837 0.3323; neighbours 1 Nb at 1.85 Å, 1 Li at 1.95 Å, 1 Mn at 2.25 Å
O ×1 at 0.0029 0.4502 0.3371; neighbours 1 Nb at 1.84 Å, 1 Li at 1.98 Å, 1 Mn at 2.40 Å
O ×1 at 0.1333 0.6917 0.1145; neighbours 2 Mn at 1.96–2.16 Å, 1 Sb at 2.04 Å, 1 Li at 2.10 Å
O ×1 at 0.8694 0.2656 0.6058; neighbours 2 Nb at 1.93–1.98 Å, 1 Li at 1.93 Å
O ×1 at 0.0069 0.4743 0.7987; neighbours 1 Nb at 1.84 Å, 1 Li at 1.95 Å, 1 Mn at 2.17 Å
O ×1 at 0.5245 0.4705 0.8002; neighbours 1 Nb at 1.84 Å, 1 Li at 1.96 Å, 1 Mn at 2.14 Å
O ×1 at 0.3532 0.3070 0.6054; neighbours 2 Nb at 1.95–2.09 Å, 1 Li at 2.19 Å, 1 Mn at 2.26 Å
O ×1 at 0.1464 0.1769 0.1090; neighbours 1 Sb at 2.00 Å, 1 Li at 2.03 Å, 1 Mn at 2.18 Å, 1 Nb at 2.21 Å
O ×1 at 0.4874 0.0197 0.8104; neighbours 2 Nb at 1.98–2.03 Å, 1 Li at 2.01 Å
O ×1 at 0.6559 0.1877 0.1098; neighbours 1 Sb at 2.02 Å, 1 Li at 2.08 Å, 1 Nb at 2.19 Å, 1 Mn at 2.26 Å
Volume 346.8 Å³ per formula unit, formation energy -6173 kJ/mol

### Li4Mn3Sn3Nb2O16
Space group Cm (No. 8), 56 atoms in the conventional cell
Cell: a = 10.719 Å, b = 6.104 Å, c = 9.799 Å, β = 90.45 °
Li ×2 at 0.3276 0.0000 0.0950; neighbours 4 O at 1.94–2.07 Å
Li ×2 at 0.0052 0.0000 0.0168; neighbours 4 O at 1.78–2.08 Å
Li ×2 at 0.4976 0.5000 0.5065; neighbours 4 O at 1.78–2.05 Å
Li ×2 at 0.1747 0.5000 0.5944; neighbours 4 O at 1.95–2.13 Å
Mn ×2 at 0.1723 0.0000 0.7864; neighbours 6 O at 2.08–2.20 Å
Mn ×4 at 0.0813 0.2555 0.2910; neighbours 6 O at 2.04–2.25 Å
Nb ×2 at 0.3249 0.0000 0.5046; neighbours 6 O at 1.83–2.29 Å
Nb ×2 at 0.1504 0.5000 0.0198; neighbours 6 O at 1.84–2.36 Å
Sn ×4 at 0.4175 0.7527 0.7861; neighbours 6 O at 2.02–2.12 Å
Sn ×2 at 0.3265 0.5000 0.2832; neighbours 6 O at 1.97–2.17 Å
O ×4 at 0.4069 0.7541 0.4106; neighbours 1 Nb at 1.97 Å, 1 Li at 2.05 Å, 1 Sn at 2.17 Å, 1 Mn at 2.21 Å
O ×2 at 0.4859 0.0000 0.6602; neighbours 2 Sn at 2.09 Å, 1 Li at 2.13 Å, 1 Nb at 2.29 Å
O ×2 at 0.3428 0.0000 0.8976; neighbours 1 Li at 1.94 Å, 2 Sn at 2.03 Å, 1 Mn at 2.12 Å
O ×2 at 0.4993 0.5000 0.6885; neighbours 1 Li at 1.78 Å, 2 Sn at 2.02 Å, 1 Mn at 2.08 Å
O ×2 at 0.4922 0.5000 0.1983; neighbours 1 Li at 1.78 Å, 1 Sn at 1.97 Å, 2 Mn at 2.04 Å
O ×4 at 0.2707 0.7769 0.6521; neighbours 1 Sn at 2.05 Å, 1 Li at 2.06 Å, 1 Nb at 2.07 Å, 1 Mn at 2.17 Å
O ×2 at 0.3413 0.5000 0.9014; neighbours 1 Li at 2.08 Å, 2 Sn at 2.08 Å, 1 Nb at 2.36 Å
O ×2 at 0.1704 0.0000 0.4229; neighbours 1 Nb at 1.83 Å, 1 Li at 2.03 Å, 2 Mn at 2.23 Å
O ×4 at 0.2416 0.2842 0.1448; neighbours 1 Li at 2.03 Å, 1 Nb at 2.04 Å, 1 Sn at 2.09 Å, 1 Mn at 2.25 Å
O ×2 at 0.1731 0.5000 0.3951; neighbours 1 Li at 1.95 Å, 1 Sn at 1.98 Å, 2 Mn at 2.05 Å
O ×4 at 0.0818 0.2568 0.9075; neighbours 1 Nb at 1.99 Å, 1 Li at 2.07 Å, 1 Sn at 2.12 Å, 1 Mn at 2.20 Å
O ×2 at 0.0172 0.5000 0.1373; neighbours 1 Nb at 1.84 Å, 1 Li at 2.07 Å, 2 Mn at 2.23 Å
Volume 320.5 Å³ per formula unit, formation energy -6188 kJ/mol

### Li4Mn3Sn2Nb3O16
Space group Cm (No. 8), 56 atoms in the conventional cell
Cell: a = 10.727 Å, b = 6.048 Å, c = 9.806 Å, β = 91.02 °
Li ×2 at 0.8250 0.5000 0.9061; neighbours 4 O at 1.90–2.16 Å
Li ×2 at 0.9996 0.0000 0.9935; neighbours 4 O at 1.83–2.06 Å
Li ×2 at 0.9902 0.0000 0.4833; neighbours 4 O at 1.77–2.26 Å
Li ×2 at 0.6548 0.0000 0.3914; neighbours 4 O at 1.94–2.03 Å
Mn ×4 at 0.9159 0.7423 0.2084; neighbours 6 O at 2.08–2.30 Å
Mn ×2 at 0.8355 0.0000 0.7159; neighbours 6 O at 2.08–2.17 Å
Nb ×2 at 0.6706 0.5000 0.2197; neighbours 6 O at 1.92–2.07 Å
Nb ×4 at 0.5879 0.2364 0.7127; neighbours 6 O at 1.94–2.11 Å, 1 Nb at 2.86 Å
Sn ×2 at 0.8392 0.5000 0.4850; neighbours 6 O at 2.00–2.18 Å
Sn ×2 at 0.6749 0.0000 0.0004; neighbours 6 O at 1.96–2.26 Å
O ×4 at 0.9285 0.7440 0.6012; neighbours 1 Nb at 2.01 Å, 1 Li at 2.05 Å, 1 Sn at 2.09 Å, 1 Mn at 2.17 Å
O ×2 at 0.9772 0.5000 0.3509; neighbours 1 Li at 1.94 Å, 1 Sn at 2.00 Å, 2 Mn at 2.12 Å
O ×2 at 0.8108 0.5000 0.0995; neighbours 1 Li at 1.90 Å, 1 Nb at 1.93 Å, 2 Mn at 2.13 Å
O ×2 at 0.5105 0.5000 0.3046; neighbours 1 Li at 1.77 Å, 1 Nb at 1.92 Å, 2 Mn at 2.08 Å
O ×2 at 0.5116 0.5000 0.8081; neighbours 1 Li at 1.83 Å, 2 Nb at 2.03 Å, 1 Mn at 2.08 Å
O ×4 at 0.7478 0.7166 0.3493; neighbours 1 Nb at 2.00 Å, 1 Li at 2.03 Å, 1 Sn at 2.10 Å, 1 Mn at 2.30 Å
O ×2 at 0.8431 0.0000 0.0821; neighbours 1 Li at 1.90 Å, 1 Sn at 1.96 Å, 2 Mn at 2.13 Å
O ×2 at 0.6710 0.5000 0.6060; neighbours 2 Nb at 2.11 Å, 1 Sn at 2.18 Å, 1 Li at 2.26 Å
O ×4 at 0.7284 0.2252 0.8407; neighbours 1 Nb at 1.94 Å, 1 Li at 2.06 Å, 1 Sn at 2.16 Å, 1 Mn at 2.17 Å
O ×2 at 0.6647 0.0000 0.5947; neighbours 1 Li at 1.99 Å, 2 Nb at 2.02 Å, 1 Mn at 2.17 Å
O ×4 at 0.5927 0.2540 0.0985; neighbours 1 Sn at 2.02 Å, 1 Li at 2.06 Å, 1 Nb at 2.07 Å, 1 Mn at 2.20 Å
O ×2 at 0.5174 0.0000 0.8448; neighbours 2 Nb at 2.08 Å, 1 Li at 2.16 Å, 1 Sn at 2.26 Å
Volume 318.1 Å³ per formula unit, formation energy -6327 kJ/mol

### Li4Mn3Nb2V3O16
Space group P1 (No. 1), 28 atoms in the conventional cell
Cell: a = 5.778 Å, b = 5.963 Å, c = 9.636 Å, α = 92.16 °, β = 90.08 °, γ = 118.84 °
Li ×1 at 0.6579 0.3135 0.8994; neighbours 4 O at 1.95–1.98 Å
Li ×1 at 0.9961 0.0010 0.9904; neighbours 4 O at 1.80–2.02 Å
Li ×1 at 0.0002 0.0063 0.4887; neighbours 4 O at 1.80–2.01 Å
Li ×1 at 0.3348 0.6639 0.4035; neighbours 4 O at 1.94–2.06 Å
Mn ×1 at 0.8336 0.6653 0.2100; neighbours 6 O at 2.05–2.16 Å
Mn ×1 at 0.1675 0.8278 0.7154; neighbours 6 O at 1.90–2.28 Å
Mn ×1 at 0.6589 0.8283 0.7154; neighbours 6 O at 1.90–2.28 Å
Nb ×1 at 0.6662 0.3380 0.4942; neighbours 6 O at 1.90–2.09 Å
Nb ×1 at 0.3242 0.6491 0.9946; neighbours 6 O at 1.92–2.24 Å
V ×1 at 0.3481 0.1764 0.2161; neighbours 6 O at 1.93–2.09 Å, 1 V at 2.76 Å
V ×1 at 0.8260 0.1781 0.2215; neighbours 6 O at 1.83–2.13 Å, 1 V at 2.76 Å
V ×1 at 0.1703 0.3431 0.7185; neighbours 6 O at 1.95–2.05 Å
O ×1 at 0.3410 0.1872 0.5894; neighbours 1 Nb at 1.90 Å, 1 Li at 1.96 Å, 1 V at 2.05 Å, 1 Mn at 2.28 Å
O ×1 at 0.5271 0.0381 0.3448; neighbours 2 V at 1.94–2.05 Å, 1 Li at 2.06 Å, 1 Nb at 2.08 Å
O ×1 at 0.6660 0.3004 0.1045; neighbours 2 V at 1.83–1.96 Å, 1 Li at 1.98 Å, 1 Mn at 2.12 Å
O ×1 at 0.0068 0.0255 0.3022; neighbours 1 Li at 1.80 Å, 2 V at 1.87–1.93 Å, 1 Mn at 2.05 Å
O ×1 at 0.9993 0.0002 0.8037; neighbours 1 Li at 1.80 Å, 2 Mn at 1.90 Å, 1 V at 2.00 Å
O ×1 at 0.8441 0.1890 0.5908; neighbours 1 Nb at 1.91 Å, 1 Li at 1.96 Å, 1 V at 2.04 Å, 1 Mn at 2.28 Å
O ×1 at 0.5089 0.4679 0.3457; neighbours 1 V at 1.93 Å, 1 Li at 1.94 Å, 1 Nb at 2.06 Å, 1 Mn at 2.15 Å
O ×1 at 0.9635 0.4671 0.3475; neighbours 1 V at 1.90 Å, 1 Li at 1.95 Å, 1 Nb at 2.09 Å, 1 Mn at 2.16 Å
O ×1 at 0.1673 0.3398 0.0992; neighbours 1 Nb at 1.94 Å, 1 Li at 2.02 Å, 2 V at 2.09–2.11 Å
O ×1 at 0.8398 0.6812 0.5919; neighbours 1 Nb at 1.99 Å, 1 Li at 2.01 Å, 2 Mn at 2.02 Å
O ×1 at 0.0284 0.5027 0.8486; neighbours 1 Li at 1.95 Å, 1 V at 1.95 Å, 1 Nb at 2.03 Å, 1 Mn at 2.18 Å
O ×1 at 0.4721 0.5012 0.8496; neighbours 1 Li at 1.96 Å, 1 V at 1.96 Å, 1 Nb at 2.02 Å, 1 Mn at 2.19 Å
O ×1 at 0.3338 0.6685 0.6122; neighbours 2 Mn at 1.90 Å, 1 Li at 2.01 Å, 1 V at 2.02 Å
O ×1 at 0.1810 0.8474 0.0860; neighbours 1 Nb at 1.93 Å, 1 Li at 1.96 Å, 1 V at 2.08 Å, 1 Mn at 2.15 Å
O ×1 at 0.4749 0.9509 0.8369; neighbours 2 Mn at 1.93 Å, 1 Li at 1.96 Å, 1 Nb at 2.24 Å
O ×1 at 0.6620 0.8425 0.0872; neighbours 1 Nb at 1.92 Å, 1 Li at 1.95 Å, 1 V at 2.13 Å, 1 Mn at 2.14 Å
Volume 290.6 Å³ per formula unit, formation energy -6724 kJ/mol